Relaxed crystal structures (computed, machine-learned potential, ±5 kJ/mol per atom)

### CsKC2
Space group Pnma (No. 62), 16 atoms in the conventional cell
Cell: a = 8.119 Å, b = 5.935 Å, c = 8.749 Å
Cs ×4 at 0.4863 0.2500 0.3138; neighbours 6 C at 3.32–3.46 Å, 7 K at 3.73–5.26 Å, 6 Cs at 4.21–5.93 Å
K ×4 at 0.8596 0.2500 0.5965; neighbours 6 C at 2.95–3.01 Å, 7 Cs at 3.73–5.26 Å, 4 K at 4.11–4.87 Å
C ×8 at 0.2219 0.1434 0.5944; neighbours 1 C at 1.27 Å, 3 K at 2.95–3.01 Å, 3 Cs at 3.32–3.46 Å
Volume 105.4 Å³ per formula unit, formation energy 38 kJ/mol

### KMnSn3O8
Space group P1 (No. 1), 13 atoms in the conventional cell
Cell: a = 3.170 Å, b = 7.409 Å, c = 7.419 Å, α = 89.21 °, β = 79.61 °, γ = 78.59 °
K ×1 at 0.4851 0.9821 0.9975; neighbours 11 O at 2.84–3.54 Å
Mn ×1 at 0.8397 0.5200 0.8167; neighbours 6 O at 1.90–2.32 Å
Sn ×1 at 0.1641 0.4814 0.1706; neighbours 6 O at 2.02–2.09 Å
Sn ×1 at 0.3502 0.8102 0.4975; neighbours 6 O at 2.01–2.12 Å
Sn ×1 at 0.6660 0.1931 0.5166; neighbours 6 O at 1.96–2.11 Å
O ×1 at 0.8332 0.7147 0.6386; neighbours 1 Mn at 1.94 Å, 2 Sn at 2.02 Å, 1 K at 3.23 Å
O ×1 at 0.1886 0.2813 0.3609; neighbours 3 Sn at 2.03–2.07 Å, 1 K at 3.39 Å
O ×1 at 0.5414 0.6099 0.3034; neighbours 3 Sn at 2.01–2.09 Å, 1 K at 3.54 Å
O ×1 at 0.4929 0.3974 0.6959; neighbours 2 Mn at 1.90–2.13 Å, 1 Sn at 1.96 Å
O ×1 at 0.7839 0.3541 0.0335; neighbours 1 Mn at 2.01 Å, 2 Sn at 2.07 Å, 2 K at 3.12–3.16 Å
O ×1 at 0.1333 0.6538 0.9585; neighbours 2 Mn at 1.92–2.32 Å, 1 Sn at 2.02 Å, 2 K at 2.84–2.91 Å
O ×1 at 0.1744 0.0573 0.6482; neighbours 3 Sn at 2.08–2.11 Å, 2 K at 2.94–3.19 Å
O ×1 at 0.8472 0.9448 0.3622; neighbours 3 Sn at 2.10–2.12 Å, 2 K at 3.11 Å
Volume 168.0 Å³ per formula unit, formation energy -2505 kJ/mol

### CdHo4Se7
Space group Cm (No. 8), 24 atoms in the conventional cell
Cell: a = 13.101 Å, b = 3.953 Å, c = 11.955 Å, β = 105.72 °
Ho ×2 at 0.2999 0.0000 0.1911; neighbours 7 Se at 2.84–3.08 Å
Ho ×2 at 0.1839 0.5000 0.7901; neighbours 8 Se at 2.79–3.25 Å
Ho ×2 at 0.4938 0.5000 0.0034; neighbours 6 Se at 2.76–2.84 Å
Ho ×2 at 0.3888 0.5000 0.5695; neighbours 6 Se at 2.78–2.86 Å
Cd ×2 at 0.1189 0.0000 0.4220; neighbours 6 Se at 2.70–2.85 Å
Se ×2 at 0.2643 0.0000 0.6445; neighbours 1 Cd at 2.82 Å, 4 Ho at 2.86–3.01 Å
Se ×2 at 0.2437 0.5000 0.3483; neighbours 3 Ho at 2.81–2.95 Å, 2 Cd at 2.85 Å
Se ×2 at 0.1553 0.5000 0.0454; neighbours 5 Ho at 2.84–3.17 Å
Se ×2 at 0.3336 0.0000 0.9457; neighbours 5 Ho at 2.83–3.08 Å
Se ×2 at 0.4609 0.5000 0.2222; neighbours 1 Cd at 2.70 Å, 3 Ho at 2.76–2.84 Å
Se ×2 at 0.0331 0.0000 0.7881; neighbours 4 Ho at 2.76–2.79 Å
Se ×2 at 0.0241 0.5000 0.5298; neighbours 3 Ho at 2.78–3.25 Å, 2 Cd at 2.82 Å
Volume 298.0 Å³ per formula unit, formation energy -2194 kJ/mol

### Zr3Mn4Si6
Space group P4_2/mbc (No. 135), 104 atoms in the conventional cell
Cell: a = 17.069 Å, c = 5.074 Å
Zr ×8 at 0.6021 0.7041 0.0000; neighbours 7 Si at 2.72–2.83 Å, 5 Mn at 3.03–3.25 Å, 5 Zr at 3.20–3.61 Å
Zr ×8 at 0.7986 0.7823 0.0000; neighbours 7 Si at 2.73–2.86 Å, 4 Mn at 3.05–3.23 Å, 6 Zr at 3.20–3.61 Å
Zr ×8 at 0.7102 0.9732 0.0000; neighbours 7 Si at 2.62–2.85 Å, 7 Mn at 2.96–3.23 Å, 3 Zr at 3.20–3.59 Å
Mn ×16 at 0.6543 0.5517 0.2498; neighbours 6 Si at 2.42–2.47 Å, 2 Mn at 2.53 Å, 4 Zr at 2.96–3.05 Å
Mn ×8 at 0.5427 0.8848 0.0000; neighbours 7 Si at 2.38–2.90 Å, 4 Zr at 3.02–3.25 Å, 4 Mn at 3.08–3.14 Å
Mn ×8 at 0.6255 0.1255 0.2500; neighbours 6 Si at 2.40–2.51 Å, 4 Mn at 2.54–3.14 Å, 4 Zr at 3.23 Å
Si ×8 at 0.9349 0.5224 0.0000; neighbours 1 Si at 2.35 Å, 6 Mn at 2.38–2.90 Å, 1 Zr at 2.62 Å
Si ×8 at 0.5306 0.5617 0.0000; neighbours 1 Si at 2.35 Å, 4 Mn at 2.47 Å, 1 Zr at 2.72 Å
Si ×8 at 0.7477 0.6307 0.0000; neighbours 4 Mn at 2.44–2.51 Å, 5 Zr at 2.73–2.86 Å
Si ×8 at 0.9523 0.7254 0.0000; neighbours 5 Mn at 2.42–2.51 Å, 4 Zr at 2.80–2.85 Å
Si ×8 at 0.8622 0.9303 0.0000; neighbours 4 Mn at 2.42–2.44 Å, 4 Zr at 2.70–2.83 Å
Si ×8 at 0.1626 0.6626 0.2500; neighbours 2 Si at 2.54 Å, 2 Mn at 2.54 Å, 6 Zr at 2.76–2.81 Å
Volume 184.8 Å³ per formula unit, formation energy -821 kJ/mol
Same arrangement of atoms: Hf3Mn4Si6

* * *

Relaxed crystal structures (±6 kJ/mol per atom)

BaNiDy2O5
Space group Immm (No. 71), 18 atoms in the conventional cell
Cell: a = 3.768 Å, b = 5.733 Å, c = 11.284 Å
Ba ×2 at 0.0000 0.5000 0.0000; neighbours 10 O at 2.87–2.93 Å
Dy ×4 at 0.0000 0.0000 0.2029; neighbours 7 O at 2.24–2.41 Å
Ni ×2 at 0.5000 0.0000 0.0000; neighbours 6 O at 1.88–2.17 Å
O ×2 at 0.0000 0.0000 0.0000; neighbours 2 Ni at 1.88 Å, 2 Dy at 2.29 Å, 2 Ba at 2.87 Å
O ×8 at 0.0000 0.7404 0.3514; neighbours 1 Ni at 2.17 Å, 3 Dy at 2.24–2.41 Å, 2 Ba at 2.93 Å
Volume 121.9 Å³ per formula unit, formation energy -2702 kJ/mol

Na5Mn3F14
Space group P2_12_12_1 (No. 19), 88 atoms in the conventional cell
Cell: a = 9.553 Å, b = 10.731 Å, c = 11.302 Å
Na ×4 at 0.1250 0.5811 0.6711; neighbours 7 F at 2.26–2.72 Å
Na ×4 at 0.3766 0.7724 0.5329; neighbours 6 F at 2.14–2.40 Å
Na ×4 at 0.1547 0.2167 0.7052; neighbours 6 F at 2.37–2.47 Å
Na ×4 at 0.8944 0.0750 0.4819; neighbours 5 F at 2.20–2.45 Å
Na ×4 at 0.8070 0.4297 0.5385; neighbours 6 F at 2.21–2.34 Å
Mn ×4 at 0.3673 0.4446 0.8769; neighbours 6 F at 1.82–2.15 Å
Mn ×4 at 0.5559 0.2202 0.6805; neighbours 6 F at 1.81–2.12 Å
Mn ×4 at 0.8919 0.4000 0.8059; neighbours 6 F at 1.83–2.36 Å
F ×4 at 0.7814 0.5138 0.7284; neighbours 1 Mn at 1.84 Å, 2 Na at 2.34–2.38 Å
F ×4 at 0.7569 0.9222 0.7430; neighbours 1 Mn at 1.82 Å, 2 Na at 2.26–2.43 Å
F ×4 at 0.9931 0.0566 0.6571; neighbours 1 Mn at 2.05 Å, 3 Na at 2.20–2.37 Å
F ×4 at 0.0023 0.7674 0.6340; neighbours 1 Mn at 1.87 Å, 3 Na at 2.28–2.42 Å
F ×4 at 0.7648 0.8980 0.4931; neighbours 1 Mn at 2.00 Å, 3 Na at 2.14–2.30 Å
F ×4 at 0.4953 0.9535 0.5113; neighbours 1 Mn at 1.82 Å, 3 Na at 2.26–2.43 Å
F ×4 at 0.4727 0.5645 0.7537; neighbours 2 Mn at 1.85–2.15 Å
F ×4 at 0.3825 0.2146 0.6027; neighbours 1 Mn at 1.88 Å, 3 Na at 2.34–2.47 Å
F ×4 at 0.5505 0.7930 0.6700; neighbours 2 Mn at 1.88–2.12 Å, 1 Na at 2.28 Å
F ×4 at 0.2810 0.7471 0.7276; neighbours 2 Mn at 1.89–2.36 Å, 2 Na at 2.40 Å
F ×4 at 0.5954 0.3571 0.5928; neighbours 1 Mn at 1.81 Å, 2 Na at 2.22–2.25 Å
F ×4 at 0.6885 0.1111 0.5759; neighbours 2 Mn at 1.94–2.09 Å, 1 Na at 2.27 Å
F ×4 at 0.4771 0.1353 0.3362; neighbours 1 Mn at 1.84 Å, 3 Na at 2.26–2.72 Å
F ×4 at 0.2023 0.9137 0.5532; neighbours 1 Mn at 1.83 Å, 2 Na at 2.21–2.26 Å
Volume 289.7 Å³ per formula unit, formation energy -6110 kJ/mol

MgYbAc2
Space group Fm-3m (No. 225), 16 atoms in the conventional cell
Cell: a = 8.362 Å
Ac ×8 at 0.7500 0.7500 0.7500; neighbours 4 Yb at 3.62 Å, 4 Mg at 3.62 Å, 6 Ac at 4.18 Å
Yb ×4 at 0.0000 0.0000 0.5000; neighbours 8 Ac at 3.62 Å
Mg ×4 at 0.0000 0.0000 0.0000; neighbours 8 Ac at 3.62 Å
Volume 146.2 Å³ per formula unit, formation energy -12 kJ/mol
Same arrangement of atoms: Ca2PtAu, Y2CuGa, LiSr2Ga, Y2RhZn

AgGaS2
Space group I-42d (No. 122), 16 atoms in the conventional cell
Cell: a = 5.730 Å, c = 10.334 Å
Ga ×4 at 0.0000 0.0000 0.5000; neighbours 4 S at 2.28 Å
Ag ×4 at 0.5000 0.5000 0.5000; neighbours 4 S at 2.54 Å
S ×8 at 0.2500 0.7890 0.3750; neighbours 2 Ga at 2.28 Å, 2 Ag at 2.54 Å
Volume 84.8 Å³ per formula unit, formation energy -256 kJ/mol
Same arrangement of atoms: MnGeP2, LiCrN2, MgSiSb2, CdGeAs2